## Crystal structures of NaAlH2 (calculated, ±0.6 kcal/mol)

1) Cc, 67.1 Å³ per formula unit, energy above the lowest 0.0 kcal/mol; a = 9.329 Å, b = 10.344 Å, c = 6.979 Å, β = 127.1 °
   Na (0.750, 0.646, 0.093): 4 H at 2.25–2.47 Å
   Na (0.750, 0.071, 0.973): 4 H at 2.12–2.36 Å
   Al (0.343, 0.845, 0.174): 2 H at 1.66 Å
   Al (0.510, 0.665, 0.507): 2 H at 1.66 Å
   H (0.457, 0.980, 0.228): 1 Al at 1.66 Å, 2 Na at 2.24–2.32 Å
   H (0.340, 0.780, 0.953): 1 Al at 1.67 Å, 2 Na at 2.25–2.36 Å
   H (0.878, 0.038, 0.359): 1 Al at 1.66 Å, 2 Na at 2.12–2.22 Å
   H (0.476, 0.685, 0.713): 1 Al at 1.66 Å, 2 Na at 2.36–2.47 Å
2) I4_1md, 53.8 Å³ per formula unit, energy above the lowest 22.8 kcal/mol; a = 6.665 Å, c = 9.682 Å
   Na (0.000, 0.754, 0.390): 4 H at 2.32–2.57 Å
   Al (0.500, 0.298, 0.379): 4 H at 1.81–1.84 Å
   H (0.311, 0.812, 0.490): 2 Al at 1.81–1.84 Å, 2 Na at 2.32–2.57 Å

* * *

## Crystal structures of NaAlH4 (±4 kJ/mol)

a) I4_1/a, 66.9 Å³ per formula unit, relative energy 0.0 kJ/mol; a = 4.935 Å, c = 10.989 Å; origin choice 2
   Na (0.500, 0.750, 0.125): 8 H at 2.37 Å
   Al (0.000, 0.250, 0.125): 4 H at 1.62 Å
   H (0.860, 0.513, 0.794): 1 Al at 1.62 Å, 2 Na at 2.37 Å
b) Cmc2_1, 60.3 Å³ per formula unit, relative energy 18.3 kJ/mol; a = 3.482 Å, b = 13.769 Å, c = 5.030 Å
   Na (0.000, 0.827, 0.237): 9 H at 2.19–2.81 Å
   Al (0.000, 0.585, 0.205): 6 H at 1.65–1.83 Å
   H (0.000, 0.652, 0.479): 1 Al at 1.65 Å, 3 Na at 2.19–2.71 Å
   H (0.000, 0.684, 0.010): 1 Al at 1.68 Å, 3 Na at 2.22–2.28 Å
   H (0.000, 0.924, 0.684): 2 Al at 1.75 Å, 1 Na at 2.62 Å
   H (0.500, 0.978, 0.386): 2 Al at 1.73–1.83 Å, 2 Na at 2.81 Å